# Lowest-energy products of mixtures of solids, 0 K (calculated)

BeTe + IrTe2: no products of lower energy found
CdF2 + Tl: no products of lower energy found
BaS + Er2S3 → BaEr2S4   −0.62 ± 0.16 eV
Dy2Te3 + Al: no products of lower energy found
Ga2Te3 + Cs2Te → 2 CsGaTe2   −1.50 ± 0.2 eV
NaBr + RbBr: no products of lower energy found
Sb2Se3 + 2 Sm → 2 Sb + Sm2Se3   −9.49 ± 0.3 eV
6 SnS + 2 PdS2 → Pd2Sn + 5 SnS2   −1.36 ± 0.4 eV
2 Tl2O3 + 4 CrO3 → O2 + 4 TlCrO4   −0.63 ± 0.5 eV
Mg3N2 + DyN: no products of lower energy found

Tl2S + Tm2S3 = 2 TlTmS2   -13 ± 4 kcal/mol
Mg3N2 + 2 Tb = 3 Mg + 2 TbN   -64 ± 14 kcal/mol

2 As2S3 + 3 Th = 4 As + 3 ThS2   -436 ± 30 kcal/mol
Cr2S3 + HgS = HgCr2S4   -7 ± 4 kcal/mol
FeI2 + Be = Fe + BeI2   -23 ± 1.8 kcal/mol
Sm2S3 + Ir: no products of lower energy found
AuCl3 + TlCl3: no products of lower energy found
EuCl2 + Ni: no products of lower energy found
5 AuBr3 + 3 Pa = 5 Au + 3 PaBr5   -595 ± 10 kcal/mol
3 SnF2 + 2 Sc = 3 Sn + 2 ScF3   -301 ± 5 kcal/mol

2 SbF3 + XeF6 = XeSb2F12   -7.34 ± 0.11 eV
NiCl2 + PmCl3: no products of lower energy found
HoBr3 + GaBr3: no products of lower energy found
AcI3 + 3 Cs = Ac + 3 CsI   -4.18 ± 0.14 eV
2 AgBr + Zn = 2 Ag + ZnBr2   -1.37 ± 0.1 eV
TlBr3 + TaBr5: no products of lower energy found
3 IrF4 + 4 Bi = 3 Ir + 4 BiF3   -17.08 ± 0.4 eV
PBr3 + La = P + LaBr3   -7.53 ± 0.1 eV